Relaxed crystal structure (computed, from a machine-learned potential, ±3 kJ/mol per atom)

### Sr5Al10Si14O48
Space group P1 (No. 1), 77 atoms in the conventional cell
Cell: a = 7.153 Å, b = 7.662 Å, c = 19.795 Å, α = 100.12 °, β = 90.61 °, γ = 103.50 °
Sr: neighbours 8 to 9 O at 2.37–3.35 Å
Al: neighbours 4 O at 1.69–1.80 Å
Si: neighbours 4 O at 1.57–1.67 Å
O: neighbours 0 to 2 Si at 1.57–1.67 Å, 0 to 2 Al at 1.69–1.80 Å, 0 to 2 Sr at 2.37–3.35 Å
Volume 1036.9 Å³ per formula unit, formation energy -24916 kJ/mol


Relaxed crystal structures (±0.03 eV per atom)

### SrAl2Si2O8
Space group P1 (No. 1), 52 atoms in the conventional cell
Cell: a = 8.617 Å, b = 9.935 Å, c = 10.700 Å, α = 88.59 °, β = 79.10 °, γ = 66.31 °
Sr ×1 at 0.5407 0.0214 0.6638; neighbours 6 O at 2.38–2.71 Å
Sr ×1 at 0.4594 0.9781 0.3362; neighbours 6 O at 2.38–2.71 Å
Sr ×1 at 0.2812 0.7043 0.8915; neighbours 7 O at 2.35–2.89 Å
Sr ×1 at 0.7193 0.2957 0.1086; neighbours 7 O at 2.35–2.89 Å
Al ×1 at 0.8546 0.0303 0.8681; neighbours 4 O at 1.73–1.78 Å
Al ×1 at 0.8615 0.6199 0.1840; neighbours 4 O at 1.73–1.81 Å
Al ×1 at 0.1742 0.9127 0.6252; neighbours 4 O at 1.70–1.80 Å
Al ×1 at 0.8822 0.4599 0.6805; neighbours 4 O at 1.70–1.84 Å
Al ×1 at 0.8254 0.0873 0.3750; neighbours 4 O at 1.70–1.80 Å
Al ×1 at 0.1387 0.3800 0.8157; neighbours 4 O at 1.73–1.81 Å
Al ×1 at 0.1452 0.9697 0.1322; neighbours 4 O at 1.73–1.78 Å
Al ×1 at 0.1177 0.5398 0.3195; neighbours 4 O at 1.70–1.84 Å
Si ×1 at 0.8074 0.1823 0.6397; neighbours 4 O at 1.59–1.65 Å
Si ×1 at 0.1923 0.8176 0.3605; neighbours 4 O at 1.59–1.65 Å
Si ×1 at 0.2574 0.4014 0.0482; neighbours 3 O at 1.57–1.71 Å
Si ×1 at 0.7436 0.5992 0.9514; neighbours 3 O at 1.56–1.71 Å
Si ×1 at 0.1864 0.0628 0.8632; neighbours 4 O at 1.62–1.65 Å
Si ×1 at 0.8134 0.9372 0.1371; neighbours 4 O at 1.62–1.65 Å
Si ×1 at 0.7237 0.6752 0.4827; neighbours 3 O at 1.59–1.70 Å
Si ×1 at 0.2764 0.3243 0.5171; neighbours 3 O at 1.59–1.70 Å
O ×1 at 0.7818 0.5293 0.0919; neighbours 1 Si at 1.67 Å, 1 Al at 1.75 Å, 1 Sr at 2.58 Å
O ×1 at 0.9773 0.1294 0.8922; neighbours 1 Si at 1.62 Å, 1 Al at 1.76 Å, 1 Sr at 2.89 Å
O ×1 at 0.1196 0.3898 0.6501; neighbours 1 Si at 1.70 Å, 2 Al at 1.81–1.84 Å
O ×1 at 0.1881 0.3791 0.3949; neighbours 1 Si at 1.61 Å, 1 Al at 1.71 Å
O ×1 at 0.6351 0.8496 0.4841; neighbours 1 Si at 1.59 Å, 2 Sr at 2.38 Å
O ×1 at 0.7809 0.3492 0.6601; neighbours 1 Si at 1.59 Å, 1 Al at 1.70 Å
O ×1 at 0.9062 0.4703 0.8459; neighbours 1 Si at 1.71 Å, 2 Al at 1.80–1.83 Å
O ×1 at 0.1065 0.7775 0.7035; neighbours 1 O at 1.48 Å, 1 Al at 1.80 Å, 1 Sr at 2.65 Å
O ×1 at 0.9912 0.9223 0.3837; neighbours 1 Si at 1.60 Å, 1 Al at 1.70 Å
O ×1 at 0.7151 0.1587 0.5275; neighbours 1 Si at 1.63 Å, 1 Al at 1.73 Å, 1 Sr at 2.64 Å
O ×1 at 0.8804 0.6097 0.3496; neighbours 1 Si at 1.70 Å, 2 Al at 1.81–1.84 Å
O ×1 at 0.7166 0.0583 0.2596; neighbours 1 Si at 1.65 Å, 1 Al at 1.78 Å, 2 Sr at 2.63–2.83 Å
O ×1 at 0.8124 0.6203 0.6046; neighbours 1 Si at 1.61 Å, 1 Al at 1.71 Å
O ×1 at 0.2598 0.9689 0.9803; neighbours 1 Si at 1.62 Å, 1 Al at 1.73 Å, 1 Sr at 2.74 Å
O ×1 at 0.2516 0.1935 0.8308; neighbours 1 Si at 1.62 Å, 1 Al at 1.73 Å, 1 Sr at 2.71 Å
O ×1 at 0.7170 0.1202 0.7648; neighbours 1 Si at 1.65 Å, 1 Al at 1.74 Å, 1 Sr at 2.51 Å
O ×1 at 0.3650 0.1499 0.5158; neighbours 1 Si at 1.59 Å, 2 Sr at 2.38 Å
O ×1 at 0.0941 0.5294 0.1539; neighbours 1 Si at 1.71 Å, 2 Al at 1.80–1.83 Å
O ×1 at 0.7484 0.8064 0.1692; neighbours 1 Si at 1.62 Å, 1 Al at 1.73 Å, 1 Sr at 2.71 Å
O ×1 at 0.2182 0.4708 0.9078; neighbours 1 Si at 1.67 Å, 1 Al at 1.75 Å, 1 Sr at 2.58 Å
O ×1 at 0.2846 0.8411 0.4728; neighbours 1 Si at 1.63 Å, 1 Al at 1.73 Å, 1 Sr at 2.64 Å
O ×1 at 0.0087 0.0779 0.6163; neighbours 1 Si at 1.60 Å, 1 Al at 1.70 Å
O ×1 at 0.2830 0.8794 0.2354; neighbours 1 Si at 1.65 Å, 1 Al at 1.74 Å, 1 Sr at 2.51 Å
O ×1 at 0.2830 0.9417 0.7407; neighbours 1 Si at 1.65 Å, 1 Al at 1.78 Å, 2 Sr at 2.63–2.83 Å
O ×1 at 0.4293 0.3905 0.0850; neighbours 1 Si at 1.57 Å, 1 Sr at 2.35 Å
O ×1 at 0.0225 0.8708 0.1081; neighbours 1 Si at 1.62 Å, 1 Al at 1.76 Å, 1 Sr at 2.89 Å
O ×1 at 0.2185 0.6508 0.3403; neighbours 1 Si at 1.59 Å, 1 Al at 1.70 Å
O ×1 at 0.0024 0.1574 0.1707; neighbours 1 O at 1.48 Å, 1 Al at 1.78 Å, 1 Sr at 2.48 Å
O ×1 at 0.8928 0.2227 0.2967; neighbours 1 O at 1.48 Å, 1 Al at 1.80 Å, 1 Sr at 2.65 Å
O ×1 at 0.5715 0.6122 0.9137; neighbours 1 Si at 1.56 Å, 1 Sr at 2.35 Å
O ×1 at 0.7399 0.0314 0.0200; neighbours 1 Si at 1.62 Å, 1 Al at 1.73 Å, 1 Sr at 2.74 Å
O ×1 at 0.9979 0.8427 0.8298; neighbours 1 O at 1.48 Å, 1 Al at 1.78 Å, 1 Sr at 2.48 Å
Volume 205.6 Å³ per formula unit, formation energy -37.53 eV per formula unit

---

### SrAl2Si2O8
Space group P-3c1 (No. 165), 26 atoms in the conventional cell
Cell: a = 5.176 Å, c = 15.152 Å
Sr ×2 at 0.0000 0.0000 0.5000; neighbours 6 O at 2.58 Å
Al ×4 at 0.6667 0.3333 0.3555; neighbours 4 O at 1.70–1.76 Å
Si ×4 at 0.3333 0.6667 0.3608; neighbours 4 O at 1.58–1.63 Å
O ×4 at 0.6667 0.3333 0.2435; neighbours 1 Si at 1.58 Å, 1 Al at 1.70 Å
O ×12 at 0.5907 0.6031 0.3996; neighbours 1 Si at 1.63 Å, 1 Al at 1.76 Å, 1 Sr at 2.58 Å
Volume 175.8 Å³ per formula unit, formation energy -44.47 eV per formula unit

---

### Sr3Al2Si3O12
Space group Ia-3d (No. 230), 160 atoms in the conventional cell
Cell: a = 12.100 Å
Sr ×24 at 0.7500 0.8750 0.0000; neighbours 8 O at 2.41–2.59 Å
Al ×16 at 0.7500 0.7500 0.2500; neighbours 6 O at 1.95 Å
Si ×24 at 0.5000 0.7500 0.8750; neighbours 4 O at 1.65 Å
O ×96 at 0.2914 0.7920 0.1000; neighbours 1 Si at 1.65 Å, 1 Al at 1.95 Å, 2 Sr at 2.41–2.59 Å
Volume 221.4 Å³ per formula unit, formation energy -67.26 eV per formula unit

---

### SrAl2Si2O8
Space group C2/c (No. 15), 104 atoms in the conventional cell
Cell: a = 15.231 Å, b = 10.652 Å, c = 9.512 Å, β = 102.08 °
Sr ×8 at 0.2887 0.6330 0.2134; neighbours 8 O at 2.57–3.22 Å
Al ×8 at 0.4186 0.4347 0.1077; neighbours 4 O at 1.69–1.82 Å
Al ×8 at 0.8929 0.3720 0.0532; neighbours 4 O at 1.69–1.77 Å
Si ×8 at 0.8820 0.8722 0.3809; neighbours 4 O at 1.60–1.64 Å
Si ×8 at 0.1123 0.3832 0.1207; neighbours 3 O at 1.58–1.63 Å
O ×8 at 0.8439 0.4915 0.9341; neighbours 1 Si at 1.63 Å, 1 Al at 1.76 Å, 1 Sr at 2.57 Å
O ×8 at 0.0116 0.8535 0.0921; neighbours 1 Si at 1.60 Å, 1 Al at 1.69 Å
O ×8 at 0.0062 0.6150 0.5866; neighbours 1 Si at 1.58 Å, 1 Al at 1.69 Å
O ×8 at 0.8475 0.3631 0.2081; neighbours 1 Si at 1.63 Å, 1 Al at 1.76 Å, 1 Sr at 2.61 Å
O ×8 at 0.8388 0.7570 0.4547; neighbours 1 Si at 1.62 Å, 1 Al at 1.77 Å, 2 Sr at 2.60–2.97 Å
O ×8 at 0.0459 0.0783 0.2936; neighbours 1 O at 1.47 Å, 1 Al at 1.82 Å, 1 Sr at 2.60 Å
O ×8 at 0.3527 0.5033 0.4493; neighbours 1 Si at 1.64 Å, 1 Al at 1.76 Å, 2 Sr at 2.64–3.22 Å
O ×8 at 0.3420 0.6222 0.7082; neighbours 1 Si at 1.63 Å, 1 Al at 1.76 Å, 1 Sr at 2.84 Å
Volume 188.6 Å³ per formula unit, formation energy -38.23 eV per formula unit

---

### SrAl2Si2O8
Space group C2/c (No. 15), 104 atoms in the conventional cell
Cell: a = 13.038 Å, b = 12.951 Å, c = 8.371 Å, β = 100.01 °
Sr ×8 at 0.3154 0.2525 0.2985; neighbours 9 O at 2.43–3.25 Å
Al ×8 at 0.8667 0.9271 0.6140; neighbours 4 O at 1.72–1.76 Å
Al ×8 at 0.5798 0.1296 0.5225; neighbours 4 O at 1.73 Å
Si ×8 at 0.6417 0.9236 0.3988; neighbours 4 O at 1.60–1.64 Å
Si ×8 at 0.5787 0.3628 0.5122; neighbours 4 O at 1.61–1.63 Å
O ×8 at 0.7499 0.8780 0.5040; neighbours 1 Si at 1.64 Å, 1 Al at 1.76 Å, 2 Sr at 2.61 Å
O ×8 at 0.6075 0.2500 0.4462; neighbours 1 Si at 1.63 Å, 1 Al at 1.75 Å, 1 Sr at 2.43 Å
O ×8 at 0.8609 0.1247 0.3033; neighbours 1 Si at 1.62 Å, 1 Al at 1.73 Å, 1 Sr at 2.84 Å
O ×8 at 0.6440 0.8750 0.2220; neighbours 1 Si at 1.61 Å, 1 Al at 1.73 Å, 1 Sr at 2.72 Å
O ×8 at 0.8802 0.0593 0.6129; neighbours 1 Si at 1.61 Å, 1 Al at 1.72 Å, 1 Sr at 3.09 Å
O ×8 at 0.6319 0.0468 0.3945; neighbours 1 Si at 1.60 Å, 1 Al at 1.74 Å, 1 Sr at 3.25 Å
O ×8 at 0.4539 0.3683 0.5051; neighbours 1 Si at 1.62 Å, 1 Al at 1.75 Å, 1 Sr at 2.72 Å
O ×8 at 0.4453 0.1258 0.5075; neighbours 1 Si at 1.62 Å, 1 Al at 1.74 Å, 1 Sr at 2.76 Å
Volume 174.0 Å³ per formula unit, formation energy -44.45 eV per formula unit

---

### Tl5SrAl7Si5O24
Space group P1 (No. 1), 84 atoms in the conventional cell
Cell: a = 12.012 Å, b = 12.174 Å, c = 12.298 Å, α = 93.06 °, β = 90.38 °, γ = 91.38 °
Sr: neighbours 4 to 6 O at 2.28–3.17 Å
Al: neighbours 4 to 5 O at 1.71–1.98 Å
Tl: neighbours 2 to 5 O at 2.38–3.11 Å
Si: neighbours 4 O at 1.57–1.66 Å
O: neighbours 0 to 2 Si at 1.57–1.66 Å, 0 to 2 Tl at 2.38–3.11 Å, 0 to 1 Sr at 2.28–3.17 Å, 0 to 3 Al at 1.71–1.98 Å
Volume 897.7 Å³ per formula unit, formation energy -116.64 eV per formula unit